## Lowest-energy products of mixtures of solids, 0 K (calculated)

3 PbS2 + GeS2 → 3 S + 2 PbS + PbGeS3   -34 ± 40 kJ/mol
YCl3 + CeCl3: no products of lower energy found
5 GeF4 + 4 Ta → 5 Ge + 4 TaF5   -1514 ± 60 kJ/mol
3 H2S + 2 Ac → 3 H2 + Ac2S3   -1034 ± 90 kJ/mol
TiI4 + TlI3: no products of lower energy found
TiS2 + La2S3: no products of lower energy found
Pm2S3 + HgS → Hg + 2 PmS2   -23 ± 20 kJ/mol
2 BeF2 + 2 Rb → Be + Rb2BeF4   -193 ± 15 kJ/mol

---

## Polymorphs of PbSO3 (±0.8 kcal/mol)

a) P2_1/m, 71.5 Å³ per formula unit, relative energy 0.0 kcal/mol
   Pb: 9 O at 2.54–2.87 Å
   S: 3 O at 1.53 Å
   O: 1 S at 1.54 Å, 3 Pb at 2.54–2.82 Å
   O: 1 S at 1.53 Å, 3 Pb at 2.69–2.87 Å

b) Pnma, 72.1 Å³ per formula unit, relative energy 0.1 kcal/mol
   Pb: 9 O at 2.50–3.01 Å
   S: 3 O at 1.52–1.53 Å
   O: 1 S at 1.53 Å, 3 Pb at 2.50–2.84 Å
   O: 1 S at 1.52 Å, 3 Pb at 2.54–3.01 Å

---

## Lowest-energy products of mixtures of solids, 0 K

2 PbS2 + Eu2S3 = S + 2 EuS2 + 2 PbS   −9 ± 9 kcal/mol
WS2 + Sb2S3: no products of lower energy found
3 TcCl4 + 6 Cu = Tc + 6 CuCl + 2 TcCl3   −65 ± 10 kcal/mol
Ta2O5 + Np2O5: no products of lower energy found
3 CoBr2 + 2 Gd = 3 Co + 2 GdBr3   −242 ± 5 kcal/mol
SrO + CoO: no products of lower energy found
3 MnO2 + 2 MgO = Mg2Mn3O8   −14 ± 5 kcal/mol
HgBr2 + NdBr3: no products of lower energy found
LaCl3 + Fe: no products of lower energy found
ZrTe2 + 8 PtTe = 5 PtTe2 + ZrPt3   −49 ± 13 kcal/mol

---

3 PbS2 + Ce2S3 ⟶ 2 S + 2 CeS2 + 3 PbS   -0.58 ± 0.5 eV
3 Ag2Te + 2 Ho ⟶ 6 Ag + Ho2Te3   -7.21 ± 0.4 eV
Tm2Se3 + In2Se3: no products of lower energy found
TbBr3 + PrBr3: no products of lower energy found

---

## Polymorphs of PbSO4 (±0.9 kcal/mol)

1) Pnma, 77.7 Å³ per formula unit, relative energy 0.0 kcal/mol; a = 8.375 Å, b = 5.365 Å, c = 6.915 Å
   Pb (0.190, 0.750, 0.328): 10 O at 2.55–2.99 Å
   S (0.435, 0.250, 0.317): 4 O at 1.46–1.49 Å
   O (0.592, 0.250, 0.408): 1 S at 1.46 Å, 1 Pb at 2.58 Å
   O (0.582, 0.975, 0.807): 1 S at 1.49 Å, 3 Pb at 2.59–2.94 Å
   O (0.803, 0.250, 0.041): 1 S at 1.48 Å, 3 Pb at 2.55–2.99 Å

2) Pnma, 85.1 Å³ per formula unit, relative energy 5.2 kcal/mol; a = 14.073 Å, b = 5.194 Å, c = 4.659 Å
   Pb (0.100, 0.250, 0.704): 9 O at 2.42–2.95 Å
   S (0.365, 0.250, 0.662): 4 O at 1.46–1.49 Å
   O (0.919, 0.482, 0.741): 1 S at 1.49 Å, 3 Pb at 2.51–2.95 Å
   O (0.364, 0.250, 0.347): 1 S at 1.47 Å, 2 Pb at 2.73 Å
   O (0.770, 0.250, 0.715): 1 S at 1.46 Å, 1 Pb at 2.42 Å

---

## Lowest-energy products of mixtures of solids, 0 K

2 PbS + Mo = 2 Pb + MoS2
Formation energies (kcal/mol): PbS -22.8; Mo 0.0; Pb 0.0; MoS2 -66.4.
ΔE = 2×(0.0) + 1×(-66.4) − 2×(-22.8) − 1×(0.0) ≈ -21 ± 4 kcal/mol

WTe2 + 4 Li = W + 2 Li2Te
Formation energies (kcal/mol): WTe2 -11; Li 0; W 0; Li2Te -83.
ΔE = 1×(0) + 2×(-83) − 1×(-11) − 4×(0) = -155 ± 6 kcal/mol

MgCl2 + NbCl5: no products of lower energy found

SbF5 + ThF4: no products of lower energy found

---

## PbJ2S4, J = Ho, Er, Tm and Lu, space group Pnma (No. 62) (±3 kJ/mol per atom)

{"compound": "PbHo2S4", "a (Å)": "11.861", "b (Å)": "3.956", "c (Å)": "14.280", "J–S distance (Å)": "2.66", "formation energy from the elements (kJ/mol)": "-1252"}
{"compound": "PbEr2S4", "a (Å)": "11.847", "b (Å)": "3.939", "c (Å)": "14.242", "J–S distance (Å)": "2.65", "formation energy from the elements (kJ/mol)": "-1258"}
{"compound": "PbTm2S4", "a (Å)": "11.833", "b (Å)": "3.919", "c (Å)": "14.203", "J–S distance (Å)": "2.64", "formation energy from the elements (kJ/mol)": "-1246"}
{"compound": "PbLu2S4", "a (Å)": "11.947", "b (Å)": "3.872", "c (Å)": "13.982", "J–S distance (Å)": "2.64", "formation energy from the elements (kJ/mol)": "-1237"}

---

## Lowest-energy products of mixtures of solids, 0 K

PbS + OsS2: no products of lower energy found
PuF4 + GaF3: no products of lower energy found
AlBr3 + WBr4: no products of lower energy found
2 Al2S3 + BaS → BaAl4S7   -0.98 ± 0.3 eV